## Crystal structures (computed, ±0.05 eV per atom)

### CsCu3TiSe4
Space group P2_1/m (No. 11), 18 atoms in the conventional cell
Cell: a = 5.757 Å, b = 7.716 Å, c = 10.120 Å, β = 106.50 °
Cs ×2 at 0.3210 0.2500 0.1230; neighbours 11 Se at 3.58–4.42 Å
Ti ×2 at 0.1448 0.7500 0.2905; neighbours 4 Se at 2.33–2.45 Å
Cu ×4 at 0.7775 0.5080 0.4982; neighbours 4 Se at 2.45–2.54 Å
Cu ×2 at 0.6478 0.7500 0.2975; neighbours 4 Se at 2.42–2.53 Å
Se ×4 at 0.9000 0.4938 0.2841; neighbours 1 Ti at 2.42 Å, 3 Cu at 2.45–2.48 Å, 3 Cs at 3.77–4.42 Å
Se ×2 at 0.5192 0.2500 0.4966; neighbours 1 Ti at 2.45 Å, 5 Cu at 2.48–2.54 Å, 1 Cs at 3.63 Å
Se ×2 at 0.7063 0.2500 0.9012; neighbours 1 Ti at 2.33 Å, 1 Cu at 2.42 Å, 4 Cs at 3.58–3.87 Å
Volume 215.5 Å³ per formula unit, formation energy -8.11 eV per formula unit

### MoW3Te4Se4
Space group P3m1 (No. 156), 12 atoms in the conventional cell
Cell: a = 3.392 Å, c = 35.547 Å
Te ×1 at 0.0000 0.0000 0.7071; neighbours 3 W at 2.70 Å
Te ×1 at 0.3333 0.6667 0.0450; neighbours 3 W at 2.69 Å
Te ×1 at 0.3333 0.6667 0.1492; neighbours 3 W at 2.70 Å
Te ×1 at 0.0000 0.0000 0.6028; neighbours 3 W at 2.70 Å
Mo ×1 at 0.3333 0.6667 0.2860; neighbours 6 Se at 2.55 Å
W ×1 at 0.0000 0.0000 0.0970; neighbours 6 Te at 2.69 Å, 6 W at 3.39 Å
W ×1 at 0.0000 0.0000 0.4649; neighbours 6 Se at 2.55 Å
W ×1 at 0.3333 0.6667 0.6550; neighbours 6 Te at 2.70 Å, 6 W at 3.39 Å
Se ×1 at 0.0000 0.0000 0.3318; neighbours 3 Mo at 2.55 Å
Se ×1 at 0.3333 0.6667 0.4189; neighbours 3 W at 2.55 Å
Se ×1 at 0.3333 0.6667 0.5108; neighbours 3 W at 2.55 Å
Se ×1 at 0.0000 0.0000 0.2402; neighbours 3 Mo at 2.55 Å
Volume 354.2 Å³ per formula unit, formation energy -4.35 eV per formula unit

### BaMg6Bi
Space group Amm2 (No. 38), 16 atoms in the conventional cell
Cell: a = 4.965 Å, b = 6.609 Å, c = 13.781 Å
Ba ×2 at 0.0000 0.5000 0.2965; neighbours 14 Mg at 3.46–4.28 Å, 2 Bi at 3.47 Å, 2 Ba at 4.96 Å
Mg ×4 at 0.0000 0.2221 0.0634; neighbours 4 Mg at 2.94–3.24 Å, 2 Bi at 3.19 Å, 2 Ba at 3.70–3.96 Å
Mg ×2 at 0.0000 0.0000 0.3701; neighbours 8 Mg at 3.14–3.26 Å, 2 Ba at 3.46 Å
Mg ×4 at 0.5000 0.7427 0.4348; neighbours 7 Mg at 3.05–3.46 Å, 1 Bi at 3.07 Å, 2 Ba at 3.52 Å
Mg ×2 at 0.5000 0.0000 0.2165; neighbours 4 Mg at 3.26–3.46 Å, 2 Bi at 3.56 Å, 4 Ba at 4.28 Å
Bi ×2 at 0.5000 0.5000 0.1202; neighbours 8 Mg at 3.07–3.56 Å, 2 Ba at 3.47 Å
Volume 226.1 Å³ per formula unit, formation energy -0.69 eV per formula unit

### TbZrSb
Space group I4/mmm (No. 139), 12 atoms in the conventional cell
Cell: a = 4.256 Å, c = 16.450 Å
Tb ×4 at 0.5000 0.5000 0.1765; neighbours 5 Sb at 3.10–3.15 Å, 4 Zr at 3.60 Å, 8 Tb at 3.86–4.26 Å
Zr ×4 at 0.0000 0.5000 0.0000; neighbours 8 Zr at 3.01–4.26 Å, 4 Sb at 3.04 Å, 4 Tb at 3.60 Å
Sb ×4 at 0.0000 0.0000 0.1318; neighbours 4 Zr at 3.04 Å, 5 Tb at 3.10–3.15 Å
Volume 74.5 Å³ per formula unit, formation energy -2.89 eV per formula unit
Same arrangement of atoms: YZrSb, GdScSi, PrNdSb, DyZrSb

### Li6CoMn3O10
Space group Cm (No. 8), 40 atoms in the conventional cell
Cell: a = 23.622 Å, b = 2.822 Å, c = 5.052 Å, β = 92.96 °
Li ×2 at 0.6056 0.5000 0.7129; neighbours 6 O at 2.01–2.44 Å
Li ×2 at 0.7065 0.0000 0.9082; neighbours 6 O at 1.93–2.22 Å
Li ×2 at 0.8072 0.5000 0.1254; neighbours 6 O at 2.04–2.43 Å
Li ×2 at 0.8908 0.0000 0.3091; neighbours 6 O at 1.87–2.33 Å
Li ×2 at 0.9942 0.5000 0.4801; neighbours 6 O at 2.04–2.14 Å
Li ×2 at 0.8049 0.0000 0.6091; neighbours 6 O at 1.97–2.18 Å
Mn ×2 at 0.9971 0.0000 0.9695; neighbours 6 O at 1.85–2.00 Å
Mn ×2 at 0.7046 0.5000 0.4301; neighbours 6 O at 1.74–2.17 Å
Mn ×2 at 0.5997 0.0000 0.2018; neighbours 6 O at 1.91–2.24 Å
Co ×2 at 0.8967 0.5000 0.7930; neighbours 6 O at 1.85–2.06 Å
O ×2 at 0.5429 0.0000 0.8331; neighbours 3 Mn at 1.93–2.24 Å, 3 Li at 2.07–2.16 Å
O ×2 at 0.6463 0.5000 0.0825; neighbours 3 Mn at 1.91–2.17 Å, 3 Li at 2.06–2.22 Å
O ×2 at 0.7436 0.0000 0.2722; neighbours 2 Mn at 1.88 Å, 4 Li at 2.00–2.22 Å
O ×2 at 0.8544 0.5000 0.4753; neighbours 1 Co at 1.85 Å, 5 Li at 1.87–2.04 Å
O ×2 at 0.9485 0.0000 0.6700; neighbours 1 Mn at 1.85 Å, 2 Co at 1.99 Å, 3 Li at 2.05–2.22 Å
O ×2 at 0.6537 0.0000 0.5503; neighbours 3 Mn at 1.97–2.12 Å, 3 Li at 2.01–2.14 Å
O ×2 at 0.7449 0.5000 0.7284; neighbours 1 Mn at 1.74 Å, 5 Li at 1.93–2.43 Å
O ×2 at 0.8557 0.0000 0.9392; neighbours 2 Co at 1.88 Å, 4 Li at 2.00–2.07 Å
O ×2 at 0.9546 0.5000 0.1117; neighbours 2 Mn at 1.89 Å, 3 Li at 2.04–2.33 Å, 1 Co at 2.06 Å
O ×2 at 0.5481 0.5000 0.2982; neighbours 3 Mn at 1.94–2.00 Å, 3 Li at 2.14–2.44 Å
Volume 168.2 Å³ per formula unit, formation energy -40.50 eV per formula unit

### Ca2FeReO6
Space group P2_1/c (No. 14), 20 atoms in the conventional cell
Cell: a = 5.363 Å, b = 5.514 Å, c = 9.333 Å, β = 124.99 °
Ca ×4 at 0.2627 0.9490 0.2509; neighbours 9 O at 2.32–3.11 Å
Fe ×2 at 0.5000 0.5000 0.5000; neighbours 6 O at 2.00–2.02 Å
Re ×2 at 0.0000 0.0000 0.5000; neighbours 6 O at 1.94 Å
O ×4 at 0.8400 0.4756 0.7541; neighbours 1 Re at 1.94 Å, 1 Fe at 2.00 Å, 3 Ca at 2.32–3.11 Å
O ×4 at 0.3364 0.7988 0.5440; neighbours 1 Re at 1.95 Å, 1 Fe at 2.02 Å, 3 Ca at 2.35–2.66 Å
O ×4 at 0.7573 0.7097 0.4546; neighbours 1 Re at 1.95 Å, 1 Fe at 2.02 Å, 3 Ca at 2.35–2.68 Å
Volume 113.1 Å³ per formula unit, formation energy -24.06 eV per formula unit


## Crystal structures (±1.2 kcal/mol per atom)

### K2LiNbO4
Space group P2_1/c (No. 14), 32 atoms in the conventional cell
Cell: a = 5.704 Å, b = 8.381 Å, c = 10.789 Å, β = 91.78 °
K ×4 at 0.2513 0.9879 0.6212; neighbours 6 O at 2.54–3.00 Å
K ×4 at 0.7827 0.2379 0.1326; neighbours 7 O at 2.68–3.21 Å
Li ×4 at 0.7848 0.9922 0.8250; neighbours 4 O at 1.92–2.18 Å
Nb ×4 at 0.2990 0.2846 0.4076; neighbours 4 O at 1.84–1.87 Å
O ×4 at 0.3947 0.6816 0.6360; neighbours 1 Nb at 1.85 Å, 1 Li at 1.94 Å, 3 K at 2.70–3.08 Å
O ×4 at 0.2824 0.3001 0.5783; neighbours 1 Nb at 1.85 Å, 1 Li at 1.96 Å, 3 K at 2.66–2.94 Å
O ×4 at 0.8981 0.9306 0.1685; neighbours 1 Nb at 1.84 Å, 1 Li at 1.92 Å, 3 K at 2.54–3.21 Å
O ×4 at 0.7701 0.5717 0.1295; neighbours 1 Nb at 1.87 Å, 1 Li at 2.18 Å, 4 K at 2.79–3.00 Å
Volume 128.9 Å³ per formula unit, formation energy -453 kcal/mol

### CsLiW2H4SO3
Space group P1 (No. 1), 12 atoms in the conventional cell
Cell: a = 3.583 Å, b = 4.290 Å, c = 10.323 Å, α = 83.70 °, β = 82.01 °, γ = 85.07 °
Cs ×1 at 0.9956 0.0838 0.0451; neighbours 6 H at 2.88–3.41 Å, 5 O at 2.96–3.32 Å
Li ×1 at 0.4231 0.2139 0.6786; neighbours 4 O at 1.94–2.42 Å
H ×1 at 0.5932 0.0952 0.3195; neighbours 2 W at 1.80–1.91 Å, 1 Cs at 3.00 Å
H ×1 at 0.9981 0.7832 0.3087; neighbours 2 W at 1.79–1.81 Å, 1 Cs at 2.88 Å
H ×1 at 0.2693 0.1473 0.5062; neighbours 2 W at 1.80–2.01 Å
H ×1 at 0.4196 0.5288 0.2020; neighbours 1 W at 1.77 Å, 4 Cs at 3.10–3.41 Å
W ×1 at 0.2994 0.4606 0.3744; neighbours 4 H at 1.77–1.91 Å, 4 W at 2.35–3.58 Å
W ×1 at 0.6661 0.8066 0.4550; neighbours 3 H at 1.79–2.01 Å, 1 O at 2.05 Å, 2 W at 2.35–2.69 Å
S ×1 at 0.8174 0.6434 0.7764; neighbours 3 O at 1.50–1.62 Å
O ×1 at 0.5320 0.6462 0.8974; neighbours 1 S at 1.50 Å, 4 Cs at 2.96–3.32 Å
O ×1 at 0.5752 0.7584 0.6566; neighbours 1 S at 1.62 Å, 2 Li at 2.01–2.42 Å, 1 W at 2.05 Å
O ×1 at 0.9028 0.2986 0.7540; neighbours 1 S at 1.52 Å, 2 Li at 1.94–2.06 Å, 1 Cs at 3.10 Å
Volume 155.8 Å³ per formula unit, formation energy -176 kcal/mol

### La21Mn8C12Sb7
Space group Fm-3m (No. 225), 192 atoms in the conventional cell
Cell: a = 16.351 Å
La ×48 at 0.1690 0.1690 0.0000; neighbours 2 C at 2.55 Å, 2 Mn at 3.29 Å, 3 Sb at 3.40–3.91 Å, 9 La at 3.75–3.94 Å
La ×32 at 0.8659 0.8659 0.6341; neighbours 3 C at 2.72 Å, 3 Mn at 3.12 Å, 3 Sb at 3.34 Å, 10 La at 3.80–4.39 Å
La ×4 at 0.0000 0.0000 0.5000; neighbours 6 Sb at 3.43 Å, 8 La at 3.80 Å
Mn ×32 at 0.1971 0.1971 0.8029; neighbours 3 C at 1.93 Å, 3 Mn at 2.44 Å, 6 La at 3.12–3.29 Å
Sb ×24 at 0.0000 0.0000 0.7099; neighbours 9 La at 3.34–3.43 Å
Sb ×4 at 0.0000 0.0000 0.0000; neighbours 12 La at 3.91 Å
C ×48 at 0.2500 0.2500 0.8943; neighbours 2 Mn at 1.93 Å, 4 La at 2.55–2.72 Å
Volume 1092.8 Å³ per formula unit, formation energy -759 kcal/mol
Same arrangement of atoms: La21Fe8C12Bi7

### PrCo4P12
Space group Im-3 (No. 204), 34 atoms in the conventional cell
Cell: a = 7.773 Å
Pr ×2 at 0.5000 0.5000 0.5000; neighbours 12 P at 2.98 Å, 8 Co at 3.37 Å
Co ×8 at 0.7500 0.7500 0.2500; neighbours 6 P at 2.25 Å, 2 Pr at 3.37 Å
P ×24 at 0.8540 0.5000 0.3529; neighbours 2 Co at 2.25 Å, 2 P at 2.27–2.29 Å, 1 Pr at 2.98 Å
Volume 234.8 Å³ per formula unit, formation energy -234 kcal/mol
Same arrangement of atoms: ThPt4Ge12, TbFe4P12, NdRu4Sb12, YbFe4P12

### PbAl12O19
Space group P6_3mc (No. 186), 64 atoms in the conventional cell
Cell: a = 5.552 Å, c = 21.968 Å
Al ×6 at 0.8307 0.6614 0.3921; neighbours 6 O at 1.80–1.98 Å
Al ×6 at 0.8327 0.6654 0.1083; neighbours 6 O at 1.81–2.00 Å
Al ×2 at 0.6667 0.3333 0.5281; neighbours 4 O at 1.78–1.81 Å
Al ×2 at 0.6667 0.3333 0.6911; neighbours 6 O at 1.88–1.97 Å
Al ×2 at 0.6667 0.3333 0.8102; neighbours 6 O at 1.87–1.95 Å
Al ×2 at 0.0000 0.0000 0.5001; neighbours 6 O at 1.87 Å
Al ×2 at 0.0000 0.0000 0.7612; neighbours 4 O at 1.76–1.96 Å
Al ×2 at 0.6667 0.3333 0.9716; neighbours 4 O at 1.80 Å
Pb ×2 at 0.6667 0.3333 0.2456; neighbours 12 O at 2.67–2.85 Å
O ×6 at 0.8445 0.6890 0.5511; neighbours 4 Al at 1.78–2.00 Å
O ×6 at 0.8458 0.6915 0.9479; neighbours 4 Al at 1.80–1.98 Å
O ×6 at 0.5012 0.4988 0.3532; neighbours 3 Al at 1.80–1.87 Å, 1 Pb at 2.85 Å
O ×6 at 0.5018 0.4982 0.1479; neighbours 3 Al at 1.81–1.88 Å, 1 Pb at 2.67 Å
O ×6 at 0.8186 0.6371 0.7511; neighbours 3 Al at 1.76–1.97 Å, 2 Pb at 2.78 Å
O ×2 at 0.6667 0.3333 0.0541; neighbours 4 Al at 1.81–1.99 Å
O ×2 at 0.0000 0.0000 0.6464; neighbours 3 Al at 1.81 Å
O ×2 at 0.0000 0.0000 0.8502; neighbours 4 Al at 1.87–1.96 Å
O ×2 at 0.6667 0.3333 0.4458; neighbours 4 Al at 1.81–1.97 Å
Volume 293.3 Å³ per formula unit, formation energy -2459 kcal/mol
Same arrangement of atoms: CaAl12O19, BaGa12O19, SrAl12O19, SrGa12O19

### ZnPbVO5
Space group P2_12_12_1 (No. 19), 32 atoms in the conventional cell
Cell: a = 6.012 Å, b = 8.051 Å, c = 9.007 Å
V ×4 at 0.9991 0.4496 0.7218; neighbours 4 O at 1.68–1.75 Å
Zn ×4 at 0.7501 0.7498 0.5003; neighbours 6 O at 1.97–2.17 Å
Pb ×4 at 0.5016 0.1439 0.6662; neighbours 4 O at 2.13–2.33 Å
O ×4 at 0.2420 0.4389 0.8288; neighbours 1 V at 1.75 Å, 1 Zn at 2.17 Å, 1 Pb at 2.26 Å
O ×4 at 0.2574 0.0598 0.1702; neighbours 1 V at 1.75 Å, 1 Zn at 2.17 Å, 1 Pb at 2.26 Å
O ×4 at 0.9970 0.2979 0.5874; neighbours 1 V at 1.72 Å, 1 Pb at 2.33 Å
O ×4 at 0.0003 0.6314 0.6297; neighbours 1 V at 1.68 Å, 2 Zn at 2.13 Å
O ×4 at 0.4997 0.6346 0.5974; neighbours 2 Zn at 1.97 Å, 1 Pb at 2.13 Å
Volume 109.0 Å³ per formula unit, formation energy -313 kcal/mol

### Lu12Fe2Pb3
Space group I4/mmm (No. 139), 34 atoms in the conventional cell
Cell: a = 9.501 Å, c = 9.562 Å
Lu ×8 at 0.3050 0.3050 0.0000; neighbours 2 Fe at 2.84 Å, 10 Lu at 3.37–3.71 Å, 3 Pb at 3.44–4.10 Å
Lu ×16 at 0.0000 0.2464 0.2107; neighbours 1 Fe at 2.87 Å, 3 Pb at 3.09–3.67 Å, 9 Lu at 3.31–4.03 Å
Fe ×4 at 0.0000 0.0000 0.3843; neighbours 1 Fe at 2.21 Å, 8 Lu at 2.84–2.87 Å
Pb ×2 at 0.0000 0.0000 0.0000; neighbours 12 Lu at 3.09–4.10 Å
Pb ×4 at 0.5000 0.0000 0.5000; neighbours 12 Lu at 3.14–3.67 Å
Volume 431.6 Å³ per formula unit, formation energy -112 kcal/mol
Same arrangement of atoms: Er12Fe2In3

### Rb2ZrCl6
Space group Fm-3m (No. 225), 36 atoms in the conventional cell
Cell: a = 10.022 Å
Rb ×8 at 0.7500 0.2500 0.7500; neighbours 12 Cl at 3.54 Å
Zr ×4 at 0.0000 0.5000 0.0000; neighbours 6 Cl at 2.46 Å
Cl ×24 at 0.0000 0.2550 0.0000; neighbours 1 Zr at 2.46 Å, 4 Rb at 3.54 Å
Volume 251.6 Å³ per formula unit, formation energy -471 kcal/mol
Same arrangement of atoms: K2TeBr6, Rb2SbCl6, Eu2IrH6, Cs2SeCl6